# Crystal structures of Al4SiC4 (calculated, machine-learned potential, ±6 kJ/mol)

a) P6_3mc, 102.7 Å³ per formula unit, energy above the lowest 170.2 kJ/mol; a = 3.300 Å, c = 21.772 Å
   Al: 4 C at 1.85–2.37 Å, 0 to 3 Si at 2.87 Å, 3 to 6 Al at 2.70–2.99 Å
   Si: 4 C at 1.73–2.13 Å, 3 Al at 2.87 Å
   C: 3 to 5 Al at 1.85–2.37 Å, 0 to 3 Si at 1.73–2.13 Å
b) P6_3mc, 100.2 Å³ per formula unit, energy above the lowest 0.0 kJ/mol; a = 3.268 Å, c = 21.663 Å
   Al: 4 C at 1.91–2.20 Å, 3 to 6 Al at 2.64–2.94 Å, 0 to 3 Si at 2.89 Å
   Si: 4 C at 1.86–1.98 Å, 3 Al at 2.89 Å
   C: 0 to 3 Si at 1.86–1.98 Å, 1 to 6 Al at 1.91–2.20 Å

* * *

# Crystal structures of Al4V13Si2Sb2O28 (±30 kJ/mol)

a) P1, 541.7 Å³ per formula unit, relative energy 0.0 kJ/mol; a = 5.536 Å, b = 8.659 Å, c = 11.820 Å, α = 87.6 °, β = 76.5 °, γ = 79.5 °
   Al: 4 to 5 O at 1.75–2.24 Å
   V: 5 to 6 O at 1.90–2.32 Å
   Si: 4 O at 1.61–1.64 Å
   Sb: 4 O at 2.05–2.28 Å
   O: 0 to 3 Al at 1.75–2.24 Å, 1 to 3 V at 1.90–2.32 Å, 0 to 1 Si at 1.61–1.64 Å, 0 to 1 Sb at 2.05–2.28 Å
b) P-1, 545.5 Å³ per formula unit, relative energy 7.6 kJ/mol; a = 5.523 Å, b = 8.669 Å, c = 11.870 Å, α = 87.6 °, β = 77.3 °, γ = 79.7 °
   Al: 4 O at 1.75–1.79 Å
   V: 5 to 6 O at 1.95–2.24 Å
   Si: 4 O at 1.60–1.64 Å
   Sb: 4 O at 2.07–2.46 Å
   O: 0 to 2 Al at 1.75–1.79 Å, 1 to 3 V at 1.95–2.24 Å, 0 to 1 Si at 1.60–1.64 Å, 0 to 1 Sb at 2.07–2.46 Å

* * *

# Crystal structures of Al5Bi3S12 (±3 kcal/mol)

1) P1, 474.9 Å³ per formula unit, relative energy 0.0 kcal/mol; a = 7.353 Å, b = 7.377 Å, c = 35.032 Å, α = 88.9 °, β = 89.8 °, γ = 89.8 °
   Al: 4 S at 2.18–2.38 Å
   Bi: 4 to 6 S at 2.48–3.39 Å
   S: 1 to 2 Al at 2.18–2.38 Å, 0 to 2 Bi at 2.48–3.39 Å

2) Cc, 470.8 Å³ per formula unit, relative energy 4.0 kcal/mol; a = 10.219 Å, b = 10.375 Å, c = 35.530 Å, β = 90.4 °
   Al: 4 S at 2.18–2.40 Å
   Bi: 5 to 7 S at 2.50–3.41 Å
   S: 1 to 2 Al at 2.18–2.40 Å, 1 to 2 Bi at 2.50–3.41 Å

* * *

# Crystal structures of Al5C3N (±6 kJ/mol)

a) P6_3/mmc, 99.3 Å³ per formula unit, energy above the lowest 0.0 kJ/mol; a = 3.320 Å, c = 20.796 Å
   Al: 0 to 3 N at 1.92–2.00 Å, 2 to 4 C at 1.91–2.29 Å, 0 to 6 Al at 2.76–2.92 Å
   C: 5 to 6 Al at 1.91–2.29 Å
   N: 5 Al at 1.92–2.00 Å
b) P6_3mc, 101.0 Å³ per formula unit, energy above the lowest 7.3 kJ/mol; a = 3.282 Å, c = 21.657 Å
   Al: 1 to 4 C at 1.88–2.23 Å, 0 to 3 N at 1.84–2.00 Å, 3 to 6 Al at 2.64–2.96 Å
   C: 5 to 6 Al at 1.88–2.23 Å
   N: 4 Al at 1.84–2.00 Å

* * *

# Crystal structures of Al5Fe3O12 (±3 kcal/mol)

1) C2/m, 195.0 Å³ per formula unit, energy above the lowest 0.0 kcal/mol
   Al: 6 O at 1.83–1.97 Å
   Fe: 4 O at 1.81–1.96 Å
   O: 2 to 3 Al at 1.83–1.97 Å, 1 Fe at 1.81–1.96 Å
2) C2/m, 195.6 Å³ per formula unit, energy above the lowest 15.5 kcal/mol
   Al: 4 to 6 O at 1.74–2.03 Å
   Fe: 6 O at 1.91–2.08 Å
   O: 1 to 3 Al at 1.74–2.03 Å, 1 to 2 Fe at 1.91–2.08 Å
3) Cm, 196.4 Å³ per formula unit, energy above the lowest 13.5 kcal/mol
   Al: 6 O at 1.81–1.98 Å
   Fe: 4 to 6 O at 1.79–2.15 Å
   O: 0 to 2 Fe at 1.79–2.15 Å, 2 to 3 Al at 1.81–1.98 Å

* * *

# Crystal structures of Al5HO8 (±9 kJ/mol)

1) P6_3mc, 120.0 Å³ per formula unit, energy above the lowest 342.1 kJ/mol
   Al: 6 O at 1.86–1.92 Å
   Al: 6 O at 1.85–2.02 Å
   Al: 4 O at 1.82–1.84 Å
   H: 1 O at 0.99 Å
   O: 1 H at 0.99 Å, 3 Al at 1.92 Å
   O: 4 Al at 1.82–2.02 Å
   O: 3 Al at 1.85–1.89 Å
   O: 4 Al at 1.84–1.86 Å
2) P6_3mc, 116.7 Å³ per formula unit, energy above the lowest 0.0 kJ/mol
   Al: 6 O at 1.83–1.94 Å
   Al: 6 O at 1.85–2.01 Å
   Al: 4 O at 1.79 Å
   H: 1 O at 0.97 Å
   O: 1 H at 0.97 Å, 3 Al at 1.90 Å
   O: 4 Al at 1.79–2.01 Å
   O: 3 Al at 1.83–1.85 Å
   O: 4 Al at 1.81–1.88 Å